Mg3Ru polymorphs (calculated, from a machine-learned potential, ±0.6 kcal/mol)

A) Fm-3m, 68.5 Å³ per formula unit, relative energy 1.1 kcal/mol; a = 6.495 Å
   Mg (0.250, 0.250, 0.750): 10 Mg at 2.81–3.25 Å, 4 Ru at 2.81 Å
   Mg (0.000, 0.000, 0.000): 8 Mg at 2.81 Å, 6 Ru at 3.25 Å
   Ru (0.000, 0.000, 0.500): 14 Mg at 2.81–3.25 Å

B) I4/mmm, 68.8 Å³ per formula unit, relative energy 0.0 kcal/mol; a = 4.027 Å, c = 8.483 Å
   Mg (0.500, 0.500, 0.000): 4 Ru at 2.85 Å, 8 Mg at 2.92 Å
   Mg (0.500, 0.000, 0.750): 8 Mg at 2.85–2.92 Å, 4 Ru at 2.92 Å
   Ru (0.500, 0.500, 0.500): 12 Mg at 2.85–2.92 Å

Mg3Sc polymorphs (±7 meV/atom)

a) P6_3/mmc, 90.9 Å³ per formula unit, energy above the lowest 0 meV/atom; a = 6.424 Å, c = 5.087 Å
   Mg (0.167, 0.334, 0.250): 4 Sc at 3.14–3.21 Å, 8 Mg at 3.15–3.22 Å
   Sc (0.667, 0.333, 0.250): 12 Mg at 3.14–3.21 Å
b) Pm-3m, 90.9 Å³ per formula unit, energy above the lowest 0 meV/atom; a = 4.497 Å
   Mg (0.500, 0.500, 0.000): 8 Mg at 3.18 Å, 4 Sc at 3.18 Å
   Sc (0.000, 0.000, 0.000): 12 Mg at 3.18 Å